Relaxed crystal structure (computed, from a machine-learned potential, ±3 kJ/mol per atom)

### SrBNO
Space group P2_1/c (No. 14), 48 atoms in the conventional cell
Cell: a = 6.574 Å, b = 7.829 Å, c = 13.202 Å, β = 117.34 °
Sr ×4 at 0.9631 0.8645 0.6072
Sr ×4 at 0.4340 0.6233 0.8270
Sr ×4 at 0.9710 0.3896 0.6135
B ×4 at 0.3988 0.7217 0.1056
B ×4 at 0.4021 0.4686 0.6113
B ×4 at 0.7588 0.8734 0.2071
N ×4 at 0.2702 0.6240 0.6016
N ×4 at 0.6454 0.7915 0.6768
N ×4 at 0.6496 0.0401 0.1814
O ×4 at 0.2701 0.9157 0.5379
O ×4 at 0.7250 0.6736 0.4475
O ×4 at 0.9981 0.3721 0.2391
Volume 50.3 Å³ per formula unit, formation energy -848 kJ/mol